## Relaxed crystal structure (calculated, from a machine-learned potential, ±0.03 eV per atom)

Li2CrWO6
Space group P1 (No. 1), 20 atoms in the conventional cell
Cell: a = 4.975 Å, b = 5.291 Å, c = 7.282 Å, α = 85.47 °, β = 89.62 °, γ = 89.86 °
Li ×1 at 0.4953 0.9157 0.2079
Li ×1 at 0.9927 0.4228 0.7059
Li ×1 at 0.5063 0.9294 0.7134
Li ×1 at 0.0031 0.4377 0.2159
Cr ×1 at 0.5146 0.4901 0.4913
Cr ×1 at 0.9919 0.9916 0.9872
W ×1 at 0.4839 0.4861 0.9910
W ×1 at 0.0063 0.9970 0.4880
O ×1 at 0.6237 0.5184 0.2609
O ×1 at 0.1227 0.0167 0.7612
O ×1 at 0.2045 0.7020 0.0716
O ×1 at 0.6919 0.2087 0.5738
O ×1 at 0.6905 0.8244 0.9532
O ×1 at 0.1857 0.3161 0.4507
O ×1 at 0.3025 0.2011 0.0727
O ×1 at 0.8094 0.7126 0.5741
O ×1 at 0.8079 0.3274 0.9493
O ×1 at 0.3153 0.8211 0.4510
O ×1 at 0.3759 0.5200 0.7540
O ×1 at 0.8759 0.0188 0.2557
Volume 95.6 Å³ per formula unit, formation energy -22.18 eV per formula unit